# Crystal structure (calculated, from a machine-learned potential, ±0.7 kcal/mol per atom)

### Sr2NdTaO6
Space group P2_1/c (No. 14), 20 atoms in the conventional cell
Cell: a = 5.836 Å, b = 5.974 Å, c = 10.141 Å, β = 124.90 °
Sr ×4 at 0.2597 0.5438 0.2487; neighbours 8 O at 2.49–2.98 Å
Nd ×2 at 0.0000 0.0000 0.0000; neighbours 6 O at 2.31–2.33 Å
Ta ×2 at 0.5000 0.0000 0.5000; neighbours 6 O at 1.99 Å
O ×4 at 0.1779 0.9659 0.2706; neighbours 1 Ta at 2.00 Å, 1 Nd at 2.32 Å, 2 Sr at 2.49–2.60 Å
O ×4 at 0.6299 0.2741 0.4466; neighbours 1 Ta at 2.00 Å, 1 Nd at 2.33 Å, 3 Sr at 2.52–2.98 Å
O ×4 at 0.7294 0.8125 0.4544; neighbours 1 Ta at 1.99 Å, 1 Nd at 2.31 Å, 3 Sr at 2.51–2.94 Å
Volume 145.0 Å³ per formula unit, formation energy -794 kcal/mol